Crystal structures (computed, from a machine-learned potential, ±0.05 eV/atom)

Na2CaH16P2S6O8
Space group C2/c (No. 15), 140 atoms in the conventional cell
Cell: a = 14.519 Å, b = 9.284 Å, c = 14.090 Å, β = 115.57 °
Na ×4 at 0.7500 0.2500 0.5000; neighbours 4 O at 2.34–2.36 Å, 2 S at 2.97 Å
Na ×4 at 0.0000 0.8281 0.7500; neighbours 2 O at 2.49 Å, 4 S at 2.90–2.95 Å
Ca ×4 at 0.5000 0.7518 0.7500; neighbours 8 O at 2.42–2.51 Å
P ×8 at 0.7004 0.7374 0.5418; neighbours 3 S at 2.01–2.03 Å, 1 P at 2.23 Å
H ×8 at 0.6383 0.9364 0.6991; neighbours 1 O at 0.97 Å
H ×8 at 0.6418 0.0044 0.7983; neighbours 1 O at 0.97 Å
H ×8 at 0.5652 0.5357 0.6287; neighbours 1 O at 0.98 Å
H ×8 at 0.9480 0.0196 0.5818; neighbours 1 O at 0.98 Å
H ×8 at 0.4161 0.9373 0.5594; neighbours 1 O at 0.98 Å
H ×8 at 0.4612 0.8088 0.5269; neighbours 1 O at 0.98 Å
H ×8 at 0.7829 0.2131 0.7167; neighbours 1 O at 0.98 Å
H ×8 at 0.8009 0.0691 0.6715; neighbours 1 O at 0.98 Å
S ×8 at 0.0659 0.3268 0.4469; neighbours 1 P at 2.01 Å, 1 Na at 2.90 Å
S ×8 at 0.1883 0.0240 0.5643; neighbours 1 P at 2.03 Å, 1 Na at 2.97 Å
S ×8 at 0.7771 0.8364 0.6825; neighbours 1 P at 2.03 Å, 1 Na at 2.95 Å
O ×8 at 0.5950 0.9568 0.7343; neighbours 2 H at 0.97 Å, 1 Ca at 2.42 Å
O ×8 at 0.5080 0.5417 0.6474; neighbours 2 H at 0.98 Å, 1 Ca at 2.46 Å, 1 Na at 2.49 Å
O ×8 at 0.4186 0.8318 0.5628; neighbours 2 H at 0.98 Å, 1 Na at 2.34 Å, 1 Ca at 2.49 Å
O ×8 at 0.8169 0.1720 0.6763; neighbours 2 H at 0.98 Å, 1 Na at 2.36 Å, 1 Ca at 2.51 Å
Volume 428.4 Å³ per formula unit, formation energy -1.143 eV/atom

---

NaCaHSiO4
Space group P2_1 (No. 4), 16 atoms in the conventional cell
Cell: a = 5.391 Å, b = 7.015 Å, c = 5.442 Å, β = 116.41 °
Na ×2 at 0.8643 0.7667 0.2437; neighbours 5 O at 2.27–2.87 Å
Ca ×2 at 0.4960 0.5147 0.5069; neighbours 6 O at 2.30–2.44 Å
Si ×2 at 0.1554 0.7539 0.8730; neighbours 4 O at 1.61–1.70 Å
H ×2 at 0.4560 0.9966 0.9602; neighbours 1 O at 1.01 Å
O ×2 at 0.8237 0.7641 0.6992; neighbours 1 Si at 1.61 Å, 2 Ca at 2.37 Å, 2 Na at 2.58–2.87 Å
O ×2 at 0.2657 0.7618 0.2023; neighbours 1 Si at 1.62 Å, 1 Na at 2.27 Å, 2 Ca at 2.34 Å
O ×2 at 0.2860 0.5737 0.7857; neighbours 1 Si at 1.62 Å, 1 Na at 2.28 Å, 1 Ca at 2.30 Å
O ×2 at 0.2865 0.9513 0.7929; neighbours 1 H at 1.01 Å, 1 Si at 1.70 Å, 1 Na at 2.33 Å, 1 Ca at 2.44 Å
Volume 92.2 Å³ per formula unit, formation energy -2.742 eV/atom

---

NaCa2HSi3O9
Space group P-1 (No. 2), 32 atoms in the conventional cell
Cell: a = 7.007 Å, b = 7.025 Å, c = 7.942 Å, α = 102.45 °, β = 95.20 °, γ = 90.78 °
Na ×2 at 0.3425 0.2545 0.5547; neighbours 8 O at 2.28–3.00 Å
Ca ×2 at 0.8568 0.4044 0.1436; neighbours 6 O at 2.30–2.43 Å
Ca ×2 at 0.1416 0.0842 0.8473; neighbours 6 O at 2.30–2.43 Å
Si ×2 at 0.8556 0.2644 0.5486; neighbours 4 O at 1.59–1.67 Å
Si ×2 at 0.3463 0.9537 0.2162; neighbours 4 O at 1.59–1.66 Å
Si ×2 at 0.3353 0.4004 0.2206; neighbours 4 O at 1.59–1.64 Å
H ×2 at 0.4687 0.3702 0.8383; neighbours 1 O at 1.02 Å
O ×2 at 0.2737 0.9108 0.3980; neighbours 2 Si at 1.66 Å, 2 Na at 2.48–2.97 Å
O ×2 at 0.2741 0.5366 0.4013; neighbours 2 Si at 1.64–1.67 Å, 2 Na at 2.57–3.00 Å
O ×2 at 0.3850 0.1918 0.2664; neighbours 2 Si at 1.62–1.65 Å, 1 Na at 2.28 Å
O ×2 at 0.1774 0.8966 0.0613; neighbours 1 Si at 1.61 Å, 3 Ca at 2.36–2.41 Å
O ×2 at 0.1732 0.3873 0.0640; neighbours 1 Si at 1.59 Å, 3 Ca at 2.36–2.43 Å
O ×2 at 0.5427 0.8474 0.1809; neighbours 1 Si at 1.59 Å, 1 Ca at 2.30 Å, 1 Na at 2.43 Å
O ×2 at 0.1247 0.7865 0.6542; neighbours 1 Si at 1.59 Å, 2 Ca at 2.30 Å
O ×2 at 0.0540 0.2978 0.6708; neighbours 1 Si at 1.61 Å, 1 Na at 2.29 Å, 2 Ca at 2.32 Å
O ×2 at 0.4598 0.5077 0.8153; neighbours 1 H at 1.02 Å, 1 Si at 1.64 Å, 1 Ca at 2.34 Å, 1 Na at 2.49 Å
Volume 190.0 Å³ per formula unit, formation energy -3.066 eV/atom